# Crystal structures (calculated, from a machine-learned potential, ±0.03 eV/atom)

### YTi2O4
Space group I-4 (No. 82), 28 atoms in the conventional cell
Cell: a = 5.765 Å, c = 9.864 Å
Y ×2 at 0.5000 0.0000 0.2500; neighbours 8 O at 2.30–2.48 Å
Y ×2 at 0.5000 0.5000 0.5000; neighbours 8 O at 2.37 Å
Ti ×8 at 0.2772 0.0089 0.6294; neighbours 4 O at 1.92–2.05 Å, 1 Ti at 2.57 Å
O ×8 at 0.6580 0.6846 0.6953; neighbours 2 Ti at 1.92–2.05 Å, 2 Y at 2.30–2.38 Å
O ×8 at 0.8398 0.2859 0.5534; neighbours 2 Ti at 1.98–2.00 Å, 2 Y at 2.37–2.48 Å
Volume 82.0 Å³ per formula unit, formation energy -3.202 eV/atom

### Y2Ti2O7
Space group Fd-3m (No. 227), 88 atoms in the conventional cell, origin choice 2
Cell: a = 10.053 Å
Y ×16 at 0.2500 0.7500 0.0000; neighbours 8 O at 2.18–2.47 Å
Ti ×16 at 0.2500 0.7500 0.5000; neighbours 6 O at 1.95 Å
O ×8 at 0.1250 0.6250 0.1250; neighbours 4 Y at 2.18 Å
O ×48 at 0.6250 0.9202 0.6250; neighbours 2 Ti at 1.95 Å, 2 Y at 2.47 Å
Volume 127.0 Å³ per formula unit, formation energy -3.684 eV/atom
Same arrangement of atoms: Pb2Tm2O7, Eu2Mn2O7, In2Sn2O7, Y2Pt2O7

### ZnY2TiO6
Space group Fm-3m (No. 225), 40 atoms in the conventional cell
Cell: a = 7.673 Å
Y ×8 at 0.7500 0.2500 0.2500; neighbours 12 O at 2.71 Å
Ti ×4 at 0.0000 0.0000 0.0000; neighbours 6 O at 1.88 Å
Zn ×4 at 0.5000 0.0000 0.0000; neighbours 6 O at 1.95 Å
O ×24 at 0.7545 0.0000 0.0000; neighbours 1 Ti at 1.88 Å, 1 Zn at 1.95 Å, 4 Y at 2.71 Å
Volume 112.9 Å³ per formula unit, formation energy -3.024 eV/atom
Same arrangement of atoms: Rb2NaAsBr6, Cs2HgBiF6, K2AgIrF6, K2TlCuCl6

### Yb2TiO5
Space group C2/c (No. 15), 32 atoms in the conventional cell
Cell: a = 11.490 Å, b = 5.193 Å, c = 7.387 Å, β = 114.20 °
Yb ×8 at 0.6394 0.9895 0.7572; neighbours 6 O at 2.13–2.51 Å
Ti ×4 at 0.0000 0.0000 0.5000; neighbours 6 O at 1.93–2.04 Å
O ×8 at 0.5728 0.1819 0.9586; neighbours 1 Ti at 1.93 Å, 3 Yb at 2.17–2.51 Å
O ×8 at 0.6697 0.3511 0.6410; neighbours 1 Ti at 1.95 Å, 2 Yb at 2.13–2.15 Å
O ×4 at 0.5000 0.6683 0.7500; neighbours 2 Ti at 2.04 Å, 2 Yb at 2.30 Å
Volume 100.5 Å³ per formula unit, formation energy -3.513 eV/atom